# NaLaH2S2O9 polymorphs (computed, ±10 kJ/mol)

1) P3_1, 181.9 Å³ per formula unit, energy above the lowest 0.0 kJ/mol; a = 6.994 Å, c = 12.881 Å
   Na: 8 O at 2.39–2.96 Å
   La: 9 O at 2.46–2.60 Å
   H: 1 O at 0.97 Å
   S: 4 O at 1.46–1.49 Å
   O: 0 to 1 S at 1.46–1.49 Å, 1 La at 2.46–2.60 Å, 0 to 1 Na at 2.39–2.96 Å, 0 to 2 H at 0.97 Å
2) P3_121, 184.1 Å³ per formula unit, energy above the lowest 4.7 kJ/mol; a = 7.035 Å, c = 12.884 Å
   Na: 8 O at 2.45–2.88 Å
   La: 9 O at 2.49–2.58 Å
   H: 1 O at 0.96 Å
   S: 4 O at 1.47 Å
   O: 0 to 1 S at 1.47 Å, 0 to 1 Na at 2.45–2.88 Å, 1 La at 2.49–2.58 Å, 0 to 2 H at 0.96 Å

---

# NaLaMnWO6 polymorphs (±1.5 kcal/mol)

a) F-43m, 124.6 Å³ per formula unit, energy above the lowest 29.2 kcal/mol
   Na: 12 O at 2.80 Å
   La: 12 O at 2.80 Å
   Mn: 6 O at 2.07 Å
   W: 6 O at 1.90 Å
   O: 1 W at 1.90 Å, 1 Mn at 2.07 Å, 2 Na at 2.80 Å, 2 La at 2.80 Å
b) P2_1, 123.9 Å³ per formula unit, energy above the lowest 0.0 kcal/mol
   Na: 8 O at 2.35–2.95 Å
   La: 11 O at 2.39–3.36 Å
   Mn: 6 O at 2.11–2.19 Å
   W: 6 O at 1.81–2.10 Å
   O: 1 W at 1.81–2.10 Å, 1 Mn at 2.11–2.19 Å, 0 to 2 Na at 2.35–2.95 Å, 0 to 4 La at 2.39–3.36 Å

---

# NaLaO2 polymorphs (±0.6 kcal/mol)

a) C2/c, 65.1 Å³ per formula unit, relative energy 2.3 kcal/mol
   Na: 6 O at 2.45–3.01 Å
   Na: 6 O at 2.44–3.01 Å
   La: 6 O at 2.40–2.45 Å
   La: 6 O at 2.41–2.46 Å
   O: 3 Na at 2.44–3.01 Å, 3 La at 2.45–2.46 Å
   O: 3 La at 2.40–2.45 Å, 3 Na at 2.53–3.01 Å
b) I4_1/amd, 65.2 Å³ per formula unit, relative energy 0.0 kcal/mol
   Na: 4 O at 2.43 Å
   La: 6 O at 2.43–2.46 Å
   O: 3 La at 2.43–2.46 Å, 2 Na at 2.43 Å
c) R-3m, 64.0 Å³ per formula unit, relative energy 4.5 kcal/mol
   Na: 6 O at 2.62 Å
   La: 6 O at 2.43 Å
   O: 3 La at 2.43 Å, 3 Na at 2.62 Å

---

# NaLaS2 polymorphs (±3 kJ/mol)

a) R-3m, 100.2 Å³ per formula unit, energy above the lowest 0.0 kJ/mol; a = 4.193 Å, c = 19.745 Å
   Na (0.667, 0.333, 0.833): 6 S at 2.97 Å
   La (0.000, 0.000, 0.000): 6 S at 2.89 Å
   S (0.333, 0.667, 0.920): 3 La at 2.89 Å, 3 Na at 2.97 Å

b) I4_1/amd, 100.0 Å³ per formula unit, energy above the lowest 2.1 kJ/mol; a = 5.769 Å, c = 12.026 Å; origin choice 2
   Na (0.000, 0.250, 0.875): 6 S at 2.89–3.14 Å
   La (0.500, 0.250, 0.125): 6 S at 2.87–2.89 Å
   S (0.500, 0.250, 0.364): 3 La at 2.87–2.89 Å, 3 Na at 2.89–3.14 Å

c) P4/mmm, 97.7 Å³ per formula unit, energy above the lowest 30.9 kJ/mol; a = 4.165 Å, c = 5.633 Å
   Na (0.500, 0.500, 0.000): 6 S at 2.82–2.95 Å
   La (0.000, 0.000, 0.500): 6 S at 2.82–2.95 Å
   S (0.500, 0.500, 0.500): 2 Na at 2.82 Å, 4 La at 2.95 Å
   S (0.000, 0.000, 0.000): 2 La at 2.82 Å, 4 Na at 2.95 Å

---

# NaLaSe2O6 polymorphs (±6 kJ/mol)

1) R3, 155.6 Å³ per formula unit, energy above the lowest 114.8 kJ/mol; a = 5.634 Å, c = 16.976 Å
   Na: 6 O at 2.56–2.64 Å
   La: 6 O at 2.41–2.49 Å
   Se: 3 O at 1.70 Å
   O: 1 Se at 1.70 Å, 1 La at 2.41–2.49 Å, 1 Na at 2.56–2.64 Å
2) P2_1/c, 144.3 Å³ per formula unit, energy above the lowest 0.0 kJ/mol; a = 6.653 Å, b = 6.732 Å, c = 13.508 Å, β = 107.4 °
   Na: 6 O at 2.28–3.02 Å
   La: 10 O at 2.47–2.83 Å
   Se: 3 O at 1.68–1.71 Å
   O: 1 Se at 1.68–1.71 Å, 0 to 2 Na at 2.28–3.02 Å, 1 to 2 La at 2.47–2.83 Å

---

# NaLaSiO4 polymorphs (±7 meV/atom)

a) P2_1/c, 91.1 Å³ per formula unit, relative energy 0 meV/atom
   Na: 7 O at 2.40–2.97 Å
   La: 9 O at 2.44–3.33 Å
   Si: 4 O at 1.62 Å
   O: 1 Si at 1.62 Å, 2 to 3 La at 2.44–3.33 Å, 1 to 2 Na at 2.40–2.97 Å
b) Pna2_1, 91.6 Å³ per formula unit, relative energy 0 meV/atom
   Na: 7 to 8 O at 2.37–3.04 Å
   La: 8 to 9 O at 2.39–3.35 Å
   Si: 4 O at 1.62–1.64 Å
   O: 1 Si at 1.62–1.64 Å, 1 to 3 Na at 2.37–3.04 Å, 2 to 3 La at 2.39–3.35 Å